Polymorphs of Bi2Se3 (calculated, ±3 kJ/mol)

A) Pnma, 139.3 Å³ per formula unit, relative energy 2.5 kJ/mol; a = 11.812 Å, b = 4.091 Å, c = 11.528 Å
   Bi: 7 Se at 2.70–3.53 Å
   Se: 4 to 5 Bi at 2.70–3.53 Å

B) P2_1/c, 142.9 Å³ per formula unit, relative energy 39.2 kJ/mol; a = 12.600 Å, b = 11.149 Å, c = 8.516 Å, β = 107.2 °
   Bi: 6 to 7 Se at 2.71–3.49 Å
   Se: 3 to 5 Bi at 2.71–3.49 Å

C) R-3m, 140.4 Å³ per formula unit, relative energy 0.0 kJ/mol; a = 4.127 Å, c = 28.552 Å
   Bi: 6 Se at 2.85–3.06 Å
   Se: 3 to 6 Bi at 2.85–3.06 Å

D) P1, 149.4 Å³ per formula unit, relative energy 88.8 kJ/mol; a = 5.045 Å, b = 5.047 Å, c = 6.521 Å, α = 75.2 °, β = 75.8 °, γ = 71.0 °
   Bi: 4 Se at 2.75–3.18 Å
   Se: 0 to 1 Se at 2.41 Å, 2 to 3 Bi at 2.75–3.18 Å

Polymorphs of Bi2SeO2 (±7 meV/atom)

a) I4/mmm, 90.2 Å³ per formula unit, relative energy 0 meV/atom
   Bi: 4 O at 2.30 Å, 4 Se at 3.25 Å
   Se: 8 Bi at 3.25 Å
   O: 4 Bi at 2.30 Å
b) P1, 112.3 Å³ per formula unit, relative energy 502 meV/atom
   Bi: 2 O at 2.32–2.85 Å
   Bi: 1 O at 2.34 Å
   Se: 2 O at 1.74 Å
   O: 1 Se at 1.75 Å, 2 Bi at 2.34–2.85 Å
   O: 1 Se at 1.74 Å, 1 Bi at 2.32 Å

Polymorphs of Bi2Ta2O9 (±8 kJ/mol)

1) C2, 180.4 Å³ per formula unit, relative energy 205.0 kJ/mol; a = 5.458 Å, b = 5.448 Å, c = 12.394 Å, β = 101.7 °
   Ta: 6 O at 1.88–2.11 Å
   Bi: 6 O at 2.16–2.70 Å
   O: 0 to 2 Ta at 1.88–2.11 Å, 0 to 4 Bi at 2.16–2.70 Å

2) Cm, 168.8 Å³ per formula unit, relative energy 0.0 kJ/mol; a = 5.130 Å, b = 23.546 Å, c = 5.589 Å, β = 90.2 °
   Ta: 6 O at 1.83–2.23 Å
   Bi: 6 to 7 O at 2.03–2.86 Å
   O: 0 to 2 Ta at 1.83–2.23 Å, 0 to 4 Bi at 2.03–2.86 Å